Polymorphs of CoVP2O8 (calculated, machine-learned potential, ±7 meV/atom)

a) P2_1/m, 133.6 Å³ per formula unit, energy above the lowest 15 meV/atom; a = 4.775 Å, b = 5.779 Å, c = 9.687 Å, β = 91.5 °
   V: 6 O at 1.78–2.05 Å
   Co: 6 O at 1.96–2.19 Å
   P: 4 O at 1.48–1.58 Å
   O: 1 P at 1.48–1.58 Å, 0 to 1 V at 1.78–2.05 Å, 0 to 1 Co at 1.96–2.19 Å

b) R3, 140.0 Å³ per formula unit, energy above the lowest 0 meV/atom; a = 8.480 Å, c = 20.238 Å
   V: 6 O at 1.83–2.02 Å
   Co: 6 O at 1.97–2.16 Å
   P: 4 O at 1.48–1.55 Å
   O: 1 P at 1.48–1.55 Å, 0 to 1 V at 1.83–2.02 Å, 0 to 2 Co at 1.97–2.16 Å

---

Polymorphs of MgCo2V4O12 (±3 kcal/mol)

a) C2, 234.2 Å³ per formula unit, energy above the lowest 0.0 kcal/mol
   Mg: 4 O at 1.99 Å
   V: 4 to 5 O at 1.63–2.09 Å
   Co: 6 O at 2.05–2.16 Å
   O: 1 to 2 V at 1.63–2.09 Å, 0 to 2 Co at 2.05–2.16 Å, 0 to 1 Mg at 1.99 Å
b) C2, 223.7 Å³ per formula unit, energy above the lowest 4.5 kcal/mol
   Mg: 6 O at 2.07–2.11 Å
   V: 4 O at 1.63–1.91 Å
   Co: 6 O at 2.02–2.17 Å
   O: 1 to 2 V at 1.63–1.91 Å, 0 to 2 Co at 2.02–2.17 Å, 0 to 1 Mg at 2.07–2.11 Å

---

Polymorphs of CoV3O8 (±8 kJ/mol)

a) P1, 137.7 Å³ per formula unit, relative energy 48.6 kJ/mol; a = 3.757 Å, b = 6.304 Å, c = 6.346 Å, α = 105.5 °, β = 90.2 °, γ = 107.3 °
   V: 6 O at 1.61–2.29 Å
   Co: 6 O at 1.95–2.23 Å
   O: 1 to 3 V at 1.61–2.29 Å, 0 to 2 Co at 1.95–2.23 Å
b) P2_1, 137.7 Å³ per formula unit, relative energy 112.9 kJ/mol; a = 8.143 Å, b = 8.304 Å, c = 8.146 Å, β = 90.5 °
   V: 6 O at 1.64–2.18 Å, 0 to 2 V at 2.79–2.83 Å
   Co: 4 O at 1.91–1.95 Å
   O: 2 to 3 V at 1.64–2.18 Å, 0 to 1 Co at 1.91–1.95 Å
c) Iba2, 147.1 Å³ per formula unit, relative energy 0.0 kJ/mol; a = 9.835 Å, b = 14.255 Å, c = 8.396 Å
   V: 4 to 6 O at 1.63–2.19 Å
   Co: 6 O at 2.01–2.17 Å
   O: 1 to 3 V at 1.63–2.19 Å, 0 to 1 Co at 2.01–2.17 Å
d) C2, 205.4 Å³ per formula unit, relative energy 151.8 kJ/mol; a = 7.665 Å, b = 7.642 Å, c = 7.012 Å, β = 90.6 °
   V: 4 O at 1.66–1.79 Å
   Co: 4 O at 1.93 Å
   O: 1 to 2 V at 1.66–1.79 Å, 0 to 1 Co at 1.93 Å

---

Polymorphs of Mg6CoVO8 (±7 meV/atom)

A) P4/mmm, 149.1 Å³ per formula unit, energy above the lowest 0 meV/atom; a = 4.204 Å, c = 8.437 Å
   Mg: 6 O at 2.07–2.12 Å
   V: 6 O at 2.10–2.13 Å
   Co: 6 O at 2.10–2.14 Å
   O: 2 to 6 Mg at 2.07–2.12 Å, 0 to 2 Co at 2.10–2.14 Å, 0 to 2 V at 2.10–2.13 Å

B) P4/mmm, 149.6 Å³ per formula unit, energy above the lowest 4 meV/atom; a = 4.212 Å, c = 8.430 Å
   Mg: 6 O at 2.09–2.12 Å
   V: 6 O at 2.11 Å
   Co: 6 O at 2.10 Å
   O: 0 to 2 Co at 2.10 Å, 4 to 6 Mg at 2.09–2.12 Å, 0 to 2 V at 2.11 Å